## Relaxed crystal structures (calculated, machine-learned potential, ±3 kJ/mol per atom)

### Sm2Mn3Sb4S12
Space group C2/m (No. 12), 42 atoms in the conventional cell
Cell: a = 19.896 Å, b = 3.837 Å, c = 14.792 Å, β = 126.79 °
Sm ×4 at 0.2428 0.0000 0.1370; neighbours 8 S at 2.82–2.96 Å
Mn ×4 at 0.1980 0.0000 0.3810; neighbours 6 S at 2.46–2.79 Å
Mn ×2 at 0.5000 0.5000 0.0000; neighbours 6 S at 2.42–2.68 Å
Sb ×4 at 0.6071 0.5000 0.5501; neighbours 5 S at 2.47–2.89 Å
Sb ×4 at 0.4591 0.0000 0.1822; neighbours 5 S at 2.51–2.84 Å
S ×4 at 0.5553 0.5000 0.1967; neighbours 2 Mn at 2.42–2.49 Å, 2 Sb at 2.63 Å
S ×4 at 0.1039 0.5000 0.0240; neighbours 1 Sb at 2.51 Å, 2 Mn at 2.68 Å, 2 Sm at 2.93 Å
S ×4 at 0.3293 0.5000 0.1021; neighbours 3 Sm at 2.82–2.91 Å, 2 Sb at 2.84 Å
S ×4 at 0.4101 0.0000 0.3480; neighbours 2 Sb at 2.59 Å, 1 Sm at 2.89 Å
S ×4 at 0.7575 0.5000 0.7110; neighbours 1 Sb at 2.47 Å, 2 Mn at 2.79 Å, 2 Sm at 2.96 Å
S ×4 at 0.3458 0.0000 0.5488; neighbours 3 Mn at 2.46–2.57 Å, 2 Sb at 2.89 Å
Volume 452.2 Å³ per formula unit, formation energy -2118 kJ/mol

### Sc10Mn17S32
Space group P1 (No. 1), 59 atoms in the conventional cell
Cell: a = 7.348 Å, b = 7.366 Å, c = 24.359 Å, α = 98.26 °, β = 90.44 °, γ = 119.54 °
Sc ×1 at 0.1148 0.2609 0.8756; neighbours 6 S at 2.49–2.67 Å
Sc ×1 at 0.6249 0.7626 0.8757; neighbours 6 S at 2.48–2.71 Å
Sc ×1 at 0.5000 0.5071 0.0017; neighbours 6 S at 2.53–2.60 Å
Sc ×1 at 0.2443 0.0003 0.7492; neighbours 6 S at 2.52–2.64 Å
Sc ×1 at 0.5030 0.5185 0.4935; neighbours 6 S at 2.46–2.73 Å
Sc ×1 at 0.8631 0.2532 0.6183; neighbours 6 S at 2.50–2.69 Å
Sc ×1 at 0.1412 0.7719 0.3774; neighbours 6 S at 2.53–2.68 Å
Sc ×1 at 0.7546 0.0112 0.2540; neighbours 6 S at 2.57–2.62 Å
Sc ×1 at 0.8878 0.7546 0.1274; neighbours 6 S at 2.50–2.65 Å
Sc ×1 at 0.3748 0.2496 0.1276; neighbours 6 S at 2.49–2.69 Å
Mn ×1 at 0.1523 0.8289 0.9682; neighbours 4 S at 2.39–2.44 Å
Mn ×1 at 0.6318 0.2584 0.8776; neighbours 6 S at 2.48–2.73 Å
Mn ×1 at 0.7503 0.5112 0.7494; neighbours 6 S at 2.56–2.64 Å
Mn ×1 at 0.3690 0.7639 0.6190; neighbours 6 S at 2.50–2.70 Å
Mn ×1 at 0.7450 0.0023 0.7491; neighbours 6 S at 2.54–2.64 Å
Mn ×1 at 0.9859 0.0067 0.4942; neighbours 6 S at 2.45–2.71 Å
Mn ×1 at 0.8647 0.7565 0.6207; neighbours 6 S at 2.49–2.67 Å
Mn ×1 at 0.6260 0.2489 0.3782; neighbours 6 S at 2.48–2.66 Å
Mn ×1 at 0.2446 0.5113 0.7495; neighbours 6 S at 2.57–2.63 Å
Mn ×1 at 0.0053 0.5148 0.4945; neighbours 6 S at 2.46–2.73 Å
Mn ×1 at 0.1355 0.2660 0.3789; neighbours 6 S at 2.49–2.68 Å
Mn ×1 at 0.3706 0.2488 0.6191; neighbours 6 S at 2.51–2.70 Å
Mn ×1 at 0.2545 0.0078 0.2527; neighbours 6 S at 2.52–2.62 Å
Mn ×1 at 0.3688 0.7572 0.1255; neighbours 6 S at 2.49–2.68 Å
Mn ×1 at 0.2570 0.5060 0.2541; neighbours 6 S at 2.54–2.65 Å
Mn ×1 at 0.7497 0.5075 0.2542; neighbours 6 S at 2.55–2.64 Å
Mn ×1 at 0.8481 0.1871 0.0353; neighbours 4 S at 2.37–2.47 Å
S ×1 at 0.3182 0.6242 0.9337; neighbours 1 Mn at 2.44 Å, 3 Sc at 2.51–2.60 Å
S ×1 at 0.4286 0.3773 0.8094; neighbours 3 Mn at 2.58–2.73 Å, 3 Sc at 2.60–2.71 Å
S ×1 at 0.3203 0.1548 0.9333; neighbours 2 Mn at 2.39–2.51 Å, 2 Sc at 2.51–2.57 Å
S ×1 at 0.7890 0.6213 0.9337; neighbours 2 Mn at 2.40–2.50 Å, 2 Sc at 2.48–2.58 Å
S ×1 at 0.4364 0.8832 0.8087; neighbours 2 Sc at 2.52–2.64 Å, 3 Mn at 2.54–2.69 Å
S ×1 at 0.5585 0.1342 0.6854; neighbours 4 Mn at 2.59–2.64 Å, 2 Sc at 2.64 Å
S ×1 at 0.9267 0.3696 0.8080; neighbours 4 Mn at 2.54–2.64 Å, 1 Sc at 2.59 Å
S ×1 at 0.6828 0.8858 0.5616; neighbours 2 Sc at 2.52–2.64 Å, 3 Mn at 2.53–2.64 Å
S ×1 at 0.5561 0.6301 0.6863; neighbours 6 Mn at 2.60–2.70 Å
S ×1 at 0.8098 0.1225 0.9326; neighbours 2 Mn at 2.47–2.48 Å, 2 Sc at 2.48 Å
S ×1 at 0.9381 0.8846 0.8103; neighbours 3 Sc at 2.56–2.66 Å, 2 Mn at 2.56–2.59 Å
S ×1 at 0.0608 0.1367 0.6859; neighbours 4 Mn at 2.63–2.67 Å, 2 Sc at 2.64–2.68 Å
S ×1 at 0.6859 0.3910 0.5624; neighbours 2 Sc at 2.50–2.68 Å, 3 Mn at 2.52–2.73 Å
S ×1 at 0.8150 0.6377 0.4362; neighbours 3 Mn at 2.52–2.65 Å, 2 Sc at 2.53–2.63 Å
S ×1 at 0.1696 0.8811 0.5636; neighbours 5 Mn at 2.49–2.68 Å
S ×1 at 0.9429 0.3875 0.3140; neighbours 4 Mn at 2.55–2.66 Å, 2 Sc at 2.60–2.68 Å
S ×1 at 0.8349 0.1581 0.4378; neighbours 4 Mn at 2.45–2.49 Å
S ×1 at 0.0580 0.6313 0.6863; neighbours 4 Mn at 2.57–2.68 Å, 2 Sc at 2.59–2.69 Å
S ×1 at 0.1884 0.3874 0.5626; neighbours 4 Mn at 2.54–2.71 Å, 2 Sc at 2.58–2.73 Å
S ×1 at 0.3172 0.6395 0.4375; neighbours 2 Sc at 2.46–2.53 Å, 2 Mn at 2.52–2.57 Å
S ×1 at 0.0594 0.1295 0.1894; neighbours 3 Sc at 2.60 Å, 2 Mn at 2.62–2.65 Å
S ×1 at 0.9441 0.8841 0.3139; neighbours 2 Sc at 2.57–2.59 Å, 3 Mn at 2.58–2.68 Å
S ×1 at 0.4359 0.3697 0.3125; neighbours 5 Mn at 2.52–2.63 Å
S ×1 at 0.1908 0.8907 0.0690; neighbours 2 Mn at 2.42–2.49 Å, 2 Sc at 2.49 Å
S ×1 at 0.0702 0.6386 0.1922; neighbours 1 Sc at 2.55 Å, 4 Mn at 2.57–2.64 Å
S ×1 at 0.3183 0.1373 0.4396; neighbours 3 Mn at 2.55–2.60 Å, 2 Sc at 2.56 Å
S ×1 at 0.5668 0.1318 0.1913; neighbours 2 Sc at 2.57–2.59 Å, 3 Mn at 2.59–2.65 Å
S ×1 at 0.4434 0.8808 0.3146; neighbours 2 Sc at 2.56 Å, 3 Mn at 2.59 Å
S ×1 at 0.2119 0.3927 0.0673; neighbours 2 Mn at 2.38–2.53 Å, 2 Sc at 2.52 Å
S ×1 at 0.6787 0.8572 0.0673; neighbours 2 Mn at 2.37–2.54 Å, 2 Sc at 2.53–2.55 Å
S ×1 at 0.5704 0.6367 0.1911; neighbours 3 Mn at 2.58–2.68 Å, 3 Sc at 2.62–2.69 Å
S ×1 at 0.6803 0.3900 0.0671; neighbours 1 Mn at 2.42 Å, 3 Sc at 2.54 Å
Volume 1130.4 Å³ per formula unit, formation energy -8849 kJ/mol

### Sm4MnS7
Space group P6_3 (No. 173), 24 atoms in the conventional cell
Cell: a = 9.647 Å, c = 6.735 Å
Sm ×2 at 0.6667 0.3333 0.6724; neighbours 7 S at 2.59–3.65 Å
Sm ×6 at 0.2200 0.8424 0.7155; neighbours 7 S at 2.66–3.11 Å
Mn ×2 at 0.0000 0.0000 0.5299; neighbours 6 S at 2.54–2.77 Å
S ×6 at 0.0714 0.5577 0.9561; neighbours 4 Sm at 2.64–3.11 Å
S ×2 at 0.6667 0.3333 0.0569; neighbours 4 Sm at 2.59–2.66 Å
S ×6 at 0.2442 0.1354 0.8073; neighbours 2 Mn at 2.54–2.77 Å, 4 Sm at 2.79–3.65 Å
Volume 271.4 Å³ per formula unit, formation energy -2376 kJ/mol

### Mn2SnS4
Space group P2/m (No. 10), 7 atoms in the conventional cell
Cell: a = 6.315 Å, b = 3.582 Å, c = 6.483 Å, β = 108.40 °
Mn ×1 at 0.5000 0.0000 0.5000; neighbours 6 S at 2.55 Å
Mn ×1 at 0.0000 0.5000 0.5000; neighbours 6 S at 2.42–2.66 Å
Sn ×1 at 0.0000 0.0000 0.0000; neighbours 6 S at 2.63–2.66 Å
S ×2 at 0.2219 0.0000 0.7130; neighbours 3 Mn at 2.42–2.55 Å, 1 Sn at 2.66 Å
S ×2 at 0.2639 0.5000 0.2514; neighbours 3 Mn at 2.55–2.66 Å, 2 Sn at 2.63 Å
Volume 139.2 Å³ per formula unit, formation energy -484 kJ/mol

### Mn2SnS4
Space group Imma (No. 74), 28 atoms in the conventional cell
Cell: a = 7.404 Å, b = 7.549 Å, c = 10.510 Å
Mn ×4 at 0.5000 0.7500 0.1427; neighbours 4 S at 2.39–2.47 Å
Mn ×4 at 0.2500 0.2500 0.2500; neighbours 6 S at 2.55–2.59 Å
Sn ×4 at 0.0000 0.5000 0.0000; neighbours 6 S at 2.49–2.59 Å
S ×8 at 0.2386 0.2500 0.0037; neighbours 2 Mn at 2.47–2.59 Å, 2 Sn at 2.59 Å
S ×8 at 0.5000 0.0182 0.2631; neighbours 3 Mn at 2.39–2.55 Å, 1 Sn at 2.49 Å
Volume 146.9 Å³ per formula unit, formation energy -582 kJ/mol

### MnTa4S8
Space group P6_3/mmc (No. 194), 26 atoms in the conventional cell
Cell: a = 6.630 Å, c = 12.538 Å
Ta ×6 at 0.4931 0.9862 0.2500; neighbours 6 S at 2.44–2.48 Å
Ta ×2 at 0.0000 0.0000 0.2500; neighbours 6 S at 2.49 Å
Mn ×2 at 0.0000 0.0000 0.0000; neighbours 6 S at 2.51 Å
S ×12 at 0.1695 0.3391 0.8732; neighbours 3 Ta at 2.48 Å, 1 Mn at 2.51 Å
S ×4 at 0.6667 0.3333 0.6214; neighbours 3 Ta at 2.44 Å
Volume 238.7 Å³ per formula unit, formation energy -1594 kJ/mol